# Relaxed crystal structures (computed, ±0.07 eV per atom)

### LiAcHg2
Space group Fm-3m (No. 225), 16 atoms in the conventional cell
Cell: a = 7.480 Å
Li ×4 at 0.0000 0.0000 0.5000; neighbours 8 Hg at 3.24 Å, 6 Ac at 3.74 Å
Ac ×4 at 0.0000 0.0000 0.0000; neighbours 8 Hg at 3.24 Å, 6 Li at 3.74 Å, 12 Ac at 5.29 Å
Hg ×8 at 0.7500 0.7500 0.7500; neighbours 4 Li at 3.24 Å, 4 Ac at 3.24 Å
Volume 104.6 Å³ per formula unit, formation energy -1.93 eV per formula unit
Same arrangement of atoms: SmAu2Zn, MgAcCd2

### MgAcHg2
Space group Fm-3m (No. 225), 16 atoms in the conventional cell
Cell: a = 7.499 Å
Ac ×4 at 0.5000 0.5000 0.5000; neighbours 8 Hg at 3.25 Å, 6 Mg at 3.75 Å, 12 Ac at 5.30 Å
Mg ×4 at 0.0000 0.0000 0.0000; neighbours 8 Hg at 3.25 Å, 6 Ac at 3.75 Å
Hg ×8 at 0.2500 0.2500 0.2500; neighbours 4 Mg at 3.25 Å, 4 Ac at 3.25 Å
Volume 105.4 Å³ per formula unit, formation energy -2.09 eV per formula unit
Same arrangement of atoms: LiNdAu2, AcAu2Pb, YbPmPt2

### NaAcHg2
Space group Fm-3m (No. 225), 16 atoms in the conventional cell
Cell: a = 7.635 Å
Na ×4 at 0.5000 0.5000 0.5000; neighbours 8 Hg at 3.31 Å, 6 Ac at 3.82 Å
Ac ×4 at 0.0000 0.0000 0.0000; neighbours 8 Hg at 3.31 Å, 6 Na at 3.82 Å
Hg ×8 at 0.2500 0.7500 0.2500; neighbours 4 Ac at 3.31 Å, 4 Na at 3.31 Å
Volume 111.3 Å³ per formula unit, formation energy -1.78 eV per formula unit
Same arrangement of atoms: YErIn2, Mg2PmTm, TbTmIn2, DyErZn2